Relaxed crystal structure (computed, ±0.7 kcal/mol per atom)

### K2HgAsBr6
Space group Fm-3m (No. 225), 40 atoms in the conventional cell
Cell: a = 10.893 Å
K ×8 at 0.7500 0.2500 0.2500; neighbours 12 Br at 3.85 Å
Hg ×4 at 0.0000 0.0000 0.5000; neighbours 6 Br at 2.82 Å
As ×4 at 0.0000 0.0000 0.0000; neighbours 6 Br at 2.63 Å
Br ×24 at 0.7415 0.0000 0.5000; neighbours 1 As at 2.63 Å, 1 Hg at 2.82 Å, 4 K at 3.85 Å
Volume 323.1 Å³ per formula unit, formation energy -223 kcal/mol
Same arrangement of atoms: Rb2AgInI6, Pb2FeTaO6, K2NaEuCl6, Rb2NaCeF6


Relaxed crystal structures (±0.05 eV per atom)

La2RuPd
Space group Fm-3m (No. 225), 16 atoms in the conventional cell
Cell: a = 7.175 Å
La ×8 at 0.2500 0.2500 0.7500; neighbours 4 Pd at 3.11 Å, 4 Ru at 3.11 Å, 18 La at 3.59–5.07 Å
Pd ×4 at 0.0000 0.5000 0.5000; neighbours 8 La at 3.11 Å
Ru ×4 at 0.0000 0.5000 0.0000; neighbours 8 La at 3.11 Å
Volume 92.3 Å³ per formula unit, formation energy -1.51 eV per formula unit
Same arrangement of atoms: LiPr2Os

Li3H51P11N17
Space group P-1 (No. 2), 164 atoms in the conventional cell
Cell: a = 11.696 Å, b = 12.219 Å, c = 12.247 Å, α = 88.84 °, β = 79.43 °, γ = 79.74 °
Li: neighbours 4 N at 2.02–2.09 Å
P: neighbours 2 to 3 P at 2.15–2.25 Å
H: neighbours 1 N at 1.01 Å
N: neighbours 3 H at 1.01 Å, 0 to 1 Li at 2.02–2.09 Å
Volume 846.5 Å³ per formula unit, formation energy -27.32 eV per formula unit

SmDyFe4
Space group F-43m (No. 216), 24 atoms in the conventional cell
Cell: a = 7.327 Å
Sm ×4 at 0.2500 0.2500 0.2500; neighbours 12 Fe at 3.04 Å, 4 Dy at 3.17 Å
Dy ×4 at 0.5000 0.5000 0.5000; neighbours 12 Fe at 3.04 Å, 4 Sm at 3.17 Å
Fe ×16 at 0.6251 0.1251 0.3749; neighbours 6 Fe at 2.59 Å, 3 Dy at 3.04 Å, 3 Sm at 3.04 Å
Volume 98.3 Å³ per formula unit, formation energy -0.26 eV per formula unit
Same arrangement of atoms: ZrTiCr4, TbCu4In, UPdCu4, TmCu4Cd